Relaxed crystal structures (computed, ±1.2 kcal/mol per atom)

V2MoRu
Space group Fm-3m (No. 225), 16 atoms in the conventional cell
Cell: a = 6.047 Å
V ×8 at 0.7500 0.7500 0.7500; neighbours 4 Ru at 2.62 Å, 4 Mo at 2.62 Å, 6 V at 3.02 Å
Mo ×4 at 0.0000 0.0000 0.0000; neighbours 8 V at 2.62 Å, 6 Ru at 3.02 Å
Ru ×4 at 0.5000 0.5000 0.5000; neighbours 8 V at 2.62 Å, 6 Mo at 3.02 Å
Volume 55.3 Å³ per formula unit, formation energy -26 kcal/mol
Same arrangement of atoms: Rh2AuSn, Ti2TcCo, Pm2OsAg, TbAg2Cd

TcPdGa2
Space group Imm2 (No. 44), 8 atoms in the conventional cell
Cell: a = 2.819 Å, b = 8.059 Å, c = 5.124 Å
Ga ×4 at 0.0000 0.2481 0.3374; neighbours 3 Tc at 2.61–2.63 Å, 3 Pd at 2.61–2.62 Å, 6 Ga at 2.82–2.92 Å
Tc ×2 at 0.0000 0.0000 0.6634; neighbours 6 Ga at 2.61–2.63 Å, 2 Tc at 2.82 Å, 4 Pd at 2.92 Å
Pd ×2 at 0.5000 0.0000 0.1619; neighbours 6 Ga at 2.61–2.62 Å, 2 Pd at 2.82 Å, 4 Tc at 2.92 Å
Volume 58.2 Å³ per formula unit, formation energy -35 kcal/mol

Ga3NO3
Space group P1 (No. 1), 28 atoms in the conventional cell
Cell: a = 6.067 Å, b = 8.246 Å, c = 8.278 Å, α = 60.38 °, β = 89.48 °, γ = 88.49 °
Ga ×1 at 0.9869 0.2417 0.8261; neighbours 1 N at 1.82 Å, 3 O at 1.85–1.90 Å
Ga ×1 at 0.6816 0.5708 0.5095; neighbours 2 N at 1.85 Å, 2 O at 1.89–1.92 Å
Ga ×1 at 0.7068 0.5052 0.9174; neighbours 1 N at 1.85 Å, 3 O at 1.88–1.92 Å
Ga ×1 at 0.9980 0.9119 0.2573; neighbours 4 O at 1.83–1.88 Å
Ga ×1 at 0.4898 0.0737 0.1655; neighbours 4 O at 1.83–1.88 Å
Ga ×1 at 0.7109 0.9219 0.5755; neighbours 1 N at 1.83 Å, 3 O at 1.84–1.92 Å
Ga ×1 at 0.9904 0.8211 0.9118; neighbours 2 N at 1.85 Å, 2 O at 1.89–1.92 Å
Ga ×1 at 0.1904 0.0879 0.4947; neighbours 1 N at 1.81 Å, 3 O at 1.87–1.91 Å
Ga ×1 at 0.2026 0.4293 0.0779; neighbours 4 O at 1.84–1.88 Å
Ga ×1 at 0.5044 0.1718 0.7415; neighbours 1 N at 1.81 Å, 3 O at 1.86–1.89 Å
Ga ×1 at 0.2071 0.5022 0.4278; neighbours 1 N at 1.84 Å, 3 O at 1.87–1.89 Å
Ga ×1 at 0.5102 0.7297 0.0942; neighbours 2 N at 1.83–1.85 Å, 2 O at 1.92 Å
N ×1 at 0.9703 0.9683 0.6554; neighbours 3 Ga at 1.81–1.86 Å
N ×1 at 0.7295 0.3274 0.6976; neighbours 3 Ga at 1.81–1.85 Å
N ×1 at 0.7597 0.6585 0.0166; neighbours 3 Ga at 1.83–1.85 Å
N ×1 at 0.4501 0.6497 0.3419; neighbours 3 Ga at 1.84–1.85 Å
O ×1 at 0.2337 0.3069 0.6767; neighbours 3 Ga at 1.85–1.89 Å
O ×1 at 0.9648 0.6591 0.3986; neighbours 3 Ga at 1.83–1.92 Å
O ×1 at 0.9845 0.3721 0.9619; neighbours 3 Ga at 1.84–1.92 Å
O ×1 at 0.6447 0.6749 0.6668; neighbours 3 Ga at 1.84–1.89 Å
O ×1 at 0.0061 0.9900 0.0083; neighbours 3 Ga at 1.83–1.92 Å
O ×1 at 0.4890 0.9963 0.9930; neighbours 3 Ga at 1.83–1.93 Å
O ×1 at 0.2312 0.0233 0.3037; neighbours 3 Ga at 1.85–1.91 Å
O ×1 at 0.7365 0.9980 0.3159; neighbours 3 Ga at 1.84–1.92 Å
O ×1 at 0.2543 0.6773 0.9943; neighbours 3 Ga at 1.84–1.92 Å
O ×1 at 0.4700 0.0519 0.6011; neighbours 3 Ga at 1.86–1.88 Å
O ×1 at 0.4735 0.3353 0.0409; neighbours 3 Ga at 1.88–1.92 Å
O ×1 at 0.1602 0.3438 0.3283; neighbours 3 Ga at 1.85–1.88 Å
Volume 90.0 Å³ per formula unit, formation energy -278 kcal/mol